# Polymorphs of MnPt (calculated, ±7 meV/atom)

1) R-3m, 29.7 Å³ per formula unit, energy above the lowest 205 meV/atom
   Mn: 6 Pt at 2.69 Å, 6 Mn at 2.83 Å
   Pt: 6 Mn at 2.69 Å, 6 Pt at 2.83 Å
2) P4/mmm, 29.5 Å³ per formula unit, energy above the lowest 0 meV/atom
   Mn: 8 Pt at 2.71 Å, 6 Mn at 2.88–3.57 Å
   Pt: 8 Mn at 2.71 Å, 4 Pt at 2.88 Å


# Polymorphs of Mn3Pt (±0.6 kcal/mol)

1) Pm-3m, 57.5 Å³ per formula unit, energy above the lowest 0.0 kcal/mol; a = 3.860 Å
   Mn (0.500, 0.000, 0.000): 4 Pt at 2.73 Å, 8 Mn at 2.73 Å
   Pt (0.500, 0.500, 0.500): 12 Mn at 2.73 Å
2) P6_3/mmc, 58.4 Å³ per formula unit, energy above the lowest 0.8 kcal/mol; a = 5.487 Å, c = 4.481 Å
   Mn (0.169, 0.339, 0.250): 8 Mn at 2.70–2.79 Å, 4 Pt at 2.73 Å
   Pt (0.333, 0.667, 0.750): 12 Mn at 2.73 Å


# Polymorphs of Mo3Pt (±3 kJ/mol)

a) Pm-3m, 60.9 Å³ per formula unit, relative energy 7.2 kJ/mol; a = 3.935 Å
   Mo (0.000, 0.500, 0.500): 8 Mo at 2.78 Å, 4 Pt at 2.78 Å
   Pt (0.000, 0.000, 0.000): 12 Mo at 2.78 Å

b) Pm-3n, 61.3 Å³ per formula unit, relative energy 0.0 kJ/mol; a = 4.969 Å
   Mo (0.250, 0.000, 0.500): 10 Mo at 2.48–3.04 Å, 4 Pt at 2.78 Å
   Pt (0.000, 0.000, 0.000): 12 Mo at 2.78 Å


# Crystal structures (±0.05 eV per atom)

### MoPt3
Space group Pm-3m (No. 221), 4 atoms in the conventional cell
Cell: a = 3.915 Å
Mo ×1 at 0.0000 0.0000 0.0000
Pt ×3 at 0.5000 0.5000 0.0000
Volume 60.0 Å³ per formula unit, formation energy -0.49 eV per formula unit

### MoPt2
Space group Immm (No. 71), 6 atoms in the conventional cell
Cell: a = 2.745 Å, b = 3.939 Å, c = 8.240 Å
Mo ×2 at 0.5000 0.0000 0.5000
Pt ×4 at 0.5000 0.0000 0.1638
Volume 44.5 Å³ per formula unit, formation energy -1.12 eV per formula unit

### MoPt
Space group Amm2 (No. 38), 16 atoms in the conventional cell
Cell: a = 4.461 Å, b = 5.610 Å, c = 9.595 Å
Mo ×2 at 0.5000 0.5000 0.8348
Mo ×2 at 0.0000 0.5000 0.1660
Mo ×4 at 0.5000 0.7430 0.0812
Pt ×2 at 0.5000 0.5000 0.3361
Pt ×4 at 0.0000 0.2499 0.9168
Pt ×2 at 0.0000 0.5000 0.6674
Volume 30.0 Å³ per formula unit, formation energy -0.45 eV per formula unit

### MoPt3
Space group Pmm2 (No. 25), 4 atoms in the conventional cell
Cell: a = 2.752 Å, b = 4.496 Å, c = 4.835 Å
Mo ×1 at 0.5000 0.5000 0.1583
Pt ×1 at 0.0000 0.0000 0.3391
Pt ×1 at 0.0000 0.5000 0.6574
Pt ×1 at 0.5000 0.0000 0.8453
Volume 59.8 Å³ per formula unit, formation energy -0.72 eV per formula unit

### MoPt3Si4
Space group Pnma (No. 62), 32 atoms in the conventional cell
Cell: a = 5.499 Å, b = 3.486 Å, c = 24.298 Å
Si ×4 at 0.1790 0.2500 0.0195
Si ×4 at 0.3199 0.7500 0.1459
Si ×4 at 0.6604 0.2500 0.1094
Si ×4 at 0.8338 0.7500 0.2249
Mo ×4 at 0.5044 0.2500 0.2104
Pt ×4 at 0.0018 0.7500 0.0744
Pt ×4 at 0.0045 0.2500 0.1691
Pt ×4 at 0.5021 0.7500 0.0482
Volume 116.4 Å³ per formula unit, formation energy -4.79 eV per formula unit

### MoPt2Si3
Space group Pmc2_1 (No. 26), 12 atoms in the conventional cell
Cell: a = 3.461 Å, b = 9.176 Å, c = 5.481 Å
Si ×2 at 0.5000 0.4339 0.1713
Si ×2 at 0.5000 0.7787 0.1837
Si ×2 at 0.0000 0.1263 0.3436
Mo ×2 at 0.0000 0.6049 0.0006
Pt ×2 at 0.0000 0.2847 0.9998
Pt ×2 at 0.5000 0.0311 0.0023
Volume 87.0 Å³ per formula unit, formation energy -3.54 eV per formula unit

### Mo8Pt5Si4
Space group Cc (No. 9), 68 atoms in the conventional cell
Cell: a = 13.728 Å, b = 7.944 Å, c = 9.573 Å, β = 101.65 °
Si ×4 at 0.1584 0.1325 0.1967
Si ×4 at 0.6546 0.1541 0.1766
Si ×4 at 0.6587 0.2632 0.4402
Si ×4 at 0.4204 0.3951 0.1890
Mo ×4 at 0.3353 0.2009 0.3683
Mo ×4 at 0.5092 0.9081 0.0833
Mo ×4 at 0.4941 0.5895 0.9853
Mo ×4 at 0.6538 0.8976 0.3914
Mo ×4 at 0.8300 0.0745 0.3971
Mo ×4 at 0.1729 0.0901 0.4921
Mo ×4 at 0.3455 0.0683 0.0852
Mo ×4 at 0.3317 0.2972 0.6063
Pt ×4 at 0.2591 0.1063 0.7921
Pt ×4 at 0.5004 0.2414 0.0238
Pt ×4 at 0.5075 0.6487 0.2746
Pt ×4 at 0.7379 0.8978 0.1409
Pt ×4 at 0.5116 0.1355 0.3016
Volume 255.6 Å³ per formula unit, formation energy -4.59 eV per formula unit

### Ti2MoPt
Space group Fm-3m (No. 225), 16 atoms in the conventional cell
Cell: a = 6.245 Å
Ti ×8 at 0.7500 0.2500 0.2500
Mo ×4 at 0.0000 0.0000 0.0000
Pt ×4 at 0.5000 0.5000 0.5000
Volume 60.9 Å³ per formula unit, formation energy -2.49 eV per formula unit


# Crystal structure (±0.03 eV per atom)

PtN2O6
Space group P1 (No. 1), 9 atoms in the conventional cell
Cell: a = 3.476 Å, b = 4.592 Å, c = 7.441 Å, α = 100.91 °, β = 94.17 °, γ = 90.83 °
Pt ×1 at 0.9990 0.9363 0.0039; neighbours 6 O at 1.97–2.17 Å
N ×1 at 0.4888 0.2783 0.3292; neighbours 2 O at 1.15–1.49 Å
N ×1 at 0.5123 0.9045 0.6618; neighbours 2 O at 1.16–1.48 Å
O ×1 at 0.9975 0.3240 0.9274; neighbours 1 O at 1.37 Å, 1 Pt at 1.97 Å
O ×1 at 0.2315 0.8408 0.5679; neighbours 1 N at 1.16 Å
O ×1 at 0.4910 0.8223 0.8433; neighbours 1 N at 1.48 Å, 2 Pt at 2.06–2.17 Å
O ×1 at 0.9987 0.5477 0.0790; neighbours 1 O at 1.37 Å, 1 Pt at 1.97 Å
O ×1 at 0.7702 0.3072 0.4236; neighbours 1 N at 1.15 Å
O ×1 at 0.5110 0.0390 0.1639; neighbours 1 N at 1.49 Å, 2 Pt at 2.06–2.15 Å
Volume 116.3 Å³ per formula unit, formation energy 0.74 eV per formula unit


# Polymorphs of PtN2 (±7 meV/atom)

1) Pnnm, 28.1 Å³ per formula unit, relative energy 46 meV/atom; a = 3.706 Å, b = 4.801 Å, c = 3.154 Å
   Pt (0.500, 0.000, 0.000): 6 N at 2.06 Å
   N (0.845, 0.912, 0.500): 1 N at 1.42 Å, 3 Pt at 2.06 Å

2) Cmmm, 37.9 Å³ per formula unit, relative energy 19 meV/atom; a = 3.116 Å, b = 4.908 Å, c = 4.953 Å
   Pt (0.500, 0.000, 0.500): 2 N at 1.91 Å
   N (0.500, 0.000, 0.886): 1 N at 1.13 Å, 1 Pt at 1.91 Å

3) P1, 50.8 Å³ per formula unit, relative energy 94 meV/atom; a = 2.697 Å, b = 2.697 Å, c = 16.152 Å, α = 89.7 °, β = 86.2 °, γ = 60.0 °
   Pt (0.139, 0.445, 0.250): 6 Pt at 2.70 Å
   Pt (0.862, 0.566, 0.750): 6 Pt at 2.70 Å
   N (0.518, 0.984, 0.466): 1 N at 1.09 Å
   N (0.483, 0.999, 0.534): 1 N at 1.09 Å
   N (0.017, 0.995, 0.966): 1 N at 1.10 Å
   N (0.981, 0.011, 0.034): 1 N at 1.10 Å

4) Pa-3, 27.6 Å³ per formula unit, relative energy 0 meV/atom; a = 4.795 Å
   Pt (0.500, 0.500, 0.000): 6 N at 2.07 Å
   N (0.086, 0.914, 0.414): 1 N at 1.43 Å, 3 Pt at 2.07 Å


# Polymorphs of Na2PtO3

A) C2/c, 66.3 Å³ per formula unit, energy above the lowest 5 meV/atom
   Na: 6 O at 2.24 Å
   Na: 6 O at 2.29–2.44 Å
   Na: 6 O at 2.26–2.42 Å
   Pt: 6 O at 2.05 Å
   Pt: 6 O at 2.05 Å
   O: 2 Pt at 2.05 Å, 4 Na at 2.24–2.44 Å
   O: 2 Pt at 2.05 Å, 4 Na at 2.24–2.43 Å
   O: 2 Pt at 2.05 Å, 4 Na at 2.24–2.37 Å

B) Immm, 65.3 Å³ per formula unit, energy above the lowest 181 meV/atom
   Na: 6 O at 2.18–2.45 Å
   Pt: 6 O at 2.03–2.14 Å
   O: 2 Pt at 2.14 Å, 4 Na at 2.31 Å
   O: 2 Pt at 2.03 Å, 4 Na at 2.18–2.45 Å

C) Fddd, 65.8 Å³ per formula unit, energy above the lowest 0 meV/atom
   Na: 6 O at 2.24–2.34 Å
   Na: 6 O at 2.31–2.41 Å
   Pt: 6 O at 2.04 Å
   O: 2 Pt at 2.05 Å, 4 Na at 2.24–2.36 Å
   O: 2 Pt at 2.04 Å, 4 Na at 2.30–2.41 Å

D) C2/c, 65.1 Å³ per formula unit, energy above the lowest 153 meV/atom
   Na: 6 O at 2.18–2.52 Å
   Na: 6 O at 2.27–2.33 Å
   Pt: 6 O at 2.01–2.17 Å
   O: 2 Pt at 2.01–2.04 Å, 4 Na at 2.24–2.52 Å
   O: 2 Pt at 2.17 Å, 4 Na at 2.18–2.27 Å


# Polymorphs of NbPt2 (±1.9 kJ/mol)

A) P-3m1, 47.0 Å³ per formula unit, energy above the lowest 102.5 kJ/mol; a = 2.812 Å, c = 6.856 Å
   Nb (0.000, 0.000, 0.500): 6 Pt at 2.78 Å, 6 Nb at 2.81 Å
   Pt (0.333, 0.667, 0.171): 3 Nb at 2.78 Å, 9 Pt at 2.81–2.86 Å

B) Immm, 46.5 Å³ per formula unit, energy above the lowest 0.0 kJ/mol; a = 2.794 Å, b = 3.951 Å, c = 8.423 Å
   Nb (0.500, 0.000, 0.000): 10 Pt at 2.79–2.82 Å, 4 Nb at 2.79–3.95 Å
   Pt (0.500, 0.000, 0.335): 7 Pt at 2.78–2.81 Å, 5 Nb at 2.79–2.82 Å